Relaxed crystal structure (calculated, ±0.03 eV per atom)

Na2Al4Ti4Si3S9O48
Space group P1 (No. 1), 210 atoms in the conventional cell
Cell: a = 8.304 Å, b = 14.359 Å, c = 21.733 Å, α = 90.16 °, β = 90.11 °, γ = 90.03 °
Na: neighbours 6 to 7 O at 2.27–3.01 Å
Ti: neighbours 6 O at 1.70–2.16 Å
Al: neighbours 6 O at 1.72–2.06 Å
Si: neighbours 4 O at 1.55–1.69 Å
S: neighbours 4 O at 1.44–1.51 Å
O: neighbours 0 to 1 Si at 1.55–1.69 Å, 0 to 1 Al at 1.72–2.06 Å, 0 to 1 Ti at 1.70–2.16 Å, 0 to 1 Na at 2.27–3.01 Å, 0 to 1 S at 1.44–1.51 Å
Volume 863.8 Å³ per formula unit, formation energy -163.91 eV per formula unit

---

Crystal structures of Ti3Al (±0.6 kcal/mol)

a) P6_3/mmc, 66.9 Å³ per formula unit, relative energy 0.0 kcal/mol; a = 5.768 Å, c = 4.641 Å
   Ti (0.830, 0.660, 0.250): 8 Ti at 2.83–2.94 Å, 4 Al at 2.84–2.88 Å
   Al (0.333, 0.667, 0.250): 12 Ti at 2.84–2.88 Å
b) P-6m2, 68.5 Å³ per formula unit, relative energy 12.9 kcal/mol; a = 2.930 Å, c = 9.214 Å
   Ti (0.000, 0.000, 0.000): 12 Ti at 2.86–2.93 Å
   Ti (0.667, 0.333, 0.749): 3 Al at 2.85 Å, 9 Ti at 2.86–2.93 Å
   Al (0.000, 0.000, 0.500): 6 Ti at 2.85 Å, 6 Al at 2.93 Å
c) Fm-3m, 66.8 Å³ per formula unit, relative energy 12.9 kcal/mol; a = 6.442 Å
   Ti (0.750, 0.250, 0.250): 4 Al at 2.79 Å, 10 Ti at 2.79–3.22 Å
   Ti (0.000, 0.000, 0.000): 8 Ti at 2.79 Å, 6 Al at 3.22 Å
   Al (0.000, 0.000, 0.500): 14 Ti at 2.79–3.22 Å

---

Crystal structures of MgAl4Ti2O10 (±11 kJ/mol)

1) Amm2, 170.6 Å³ per formula unit, energy above the lowest 80.2 kJ/mol
   Mg: 6 O at 2.07–2.27 Å
   Ti: 6 O at 1.86–2.21 Å
   Al: 5 to 6 O at 1.76–2.23 Å
   O: 2 to 3 Al at 1.76–2.23 Å, 0 to 2 Mg at 2.07–2.27 Å, 1 to 2 Ti at 1.86–2.21 Å
2) P1, 170.8 Å³ per formula unit, energy above the lowest 0.0 kJ/mol
   Mg: 7 O at 2.03–2.59 Å
   Ti: 6 O at 1.90–2.51 Å
   Al: 5 to 6 O at 1.76–2.08 Å
   O: 1 to 3 Al at 1.76–2.08 Å, 1 to 2 Ti at 1.90–2.51 Å, 0 to 2 Mg at 2.03–2.59 Å
3) Cm, 177.9 Å³ per formula unit, energy above the lowest 74.4 kJ/mol
   Mg: 6 O at 1.97–2.20 Å
   Ti: 6 O at 1.89–2.69 Å
   Al: 5 O at 1.75–1.98 Å
   O: 1 to 3 Al at 1.75–1.98 Å, 0 to 2 Ti at 1.89–2.69 Å, 0 to 2 Mg at 1.97–2.20 Å
4) P-1, 183.6 Å³ per formula unit, energy above the lowest 65.4 kJ/mol
   Mg: 6 O at 2.00–2.18 Å
   Ti: 5 O at 1.91–2.21 Å
   Al: 5 O at 1.79–1.99 Å
   O: 1 to 3 Al at 1.79–1.99 Å, 0 to 2 Mg at 2.00–2.18 Å, 0 to 2 Ti at 1.91–2.21 Å